Crystal structures (computed, ±0.05 eV per atom)

### MnP4
Space group Cc (No. 9), 40 atoms in the conventional cell
Cell: a = 5.092 Å, b = 10.504 Å, c = 10.830 Å, β = 93.97 °
Mn ×4 at 0.7880 0.2276 0.0238
Mn ×4 at 0.5053 0.3987 0.7459
P ×4 at 0.8102 0.2454 0.8054
P ×4 at 0.2007 0.2450 0.7257
P ×4 at 0.7165 0.0547 0.7241
P ×4 at 0.3184 0.0493 0.7883
P ×4 at 0.5833 0.4285 0.5487
P ×4 at 0.4871 0.3842 0.9588
P ×4 at 0.5936 0.1199 0.5343
P ×4 at 0.4770 0.0809 0.9834
Volume 72.2 Å³ per formula unit, formation energy -1.97 eV per formula unit

---

### SrFeBi2O5
Space group P1 (No. 1), 18 atoms in the conventional cell
Cell: a = 3.921 Å, b = 3.938 Å, c = 17.325 Å, α = 90.10 °, β = 90.61 °, γ = 90.18 °
Sr ×1 at 0.4793 0.5111 0.7892
Sr ×1 at 0.4966 0.5126 0.2103
Fe ×1 at 0.9963 0.0098 0.8844
Fe ×1 at 0.0067 0.0106 0.1157
Bi ×1 at 0.9331 0.0097 0.6391
Bi ×1 at 0.0040 0.9624 0.3606
Bi ×1 at 0.5115 0.4728 0.5016
Bi ×1 at 0.6342 0.5078 1.0000
O ×1 at 0.4785 0.0110 0.8791
O ×1 at 0.4894 0.0097 0.1203
O ×1 at 0.9572 0.5099 0.8925
O ×1 at 0.9674 0.5106 0.1072
O ×1 at 0.0129 0.7324 0.5024
O ×1 at 0.6229 0.5283 0.6418
O ×1 at 0.5048 0.6696 0.3560
O ×1 at 0.9776 0.0047 0.7623
O ×1 at 0.9972 0.0169 0.2375
O ×1 at 0.9302 0.0103 0.9999
Volume 133.8 Å³ per formula unit, formation energy -14.79 eV per formula unit